Relaxed crystal structures (computed, ±1.2 kcal/mol per atom)

### CrB6H16
Space group P-1 (No. 2), 23 atoms in the conventional cell
Cell: a = 4.293 Å, b = 5.615 Å, c = 8.807 Å, α = 105.37 °, β = 94.05 °, γ = 110.77 °
Cr ×1 at 0.0000 0.5000 0.5000; neighbours 6 H at 1.84–2.16 Å, 4 B at 2.40 Å
B ×2 at 0.3255 0.6148 0.2997; neighbours 3 H at 1.19–1.26 Å, 2 B at 1.75–1.81 Å, 1 Cr at 2.41 Å
B ×2 at 0.1087 0.3289 0.1223; neighbours 4 H at 1.19–1.44 Å, 2 B at 1.81 Å
B ×2 at 0.2720 0.2944 0.3073; neighbours 3 H at 1.20–1.25 Å, 2 B at 1.75–1.81 Å, 1 Cr at 2.40 Å
H ×2 at 0.2603 0.3002 0.0151; neighbours 1 B at 1.19 Å
H ×2 at 0.3862 0.2344 0.6750; neighbours 1 B at 1.19 Å
H ×2 at 0.5300 0.2607 0.3330; neighbours 1 B at 1.20 Å, 1 Cr at 2.16 Å
H ×2 at 0.1551 0.7232 0.3789; neighbours 1 B at 1.25 Å, 1 Cr at 1.84 Å
H ×2 at 0.8788 0.8867 0.8219; neighbours 2 B at 1.25–1.44 Å
H ×2 at 0.2035 0.6105 0.1647; neighbours 2 B at 1.26–1.42 Å
H ×2 at 0.1916 0.7439 0.9095; neighbours 1 B at 1.19 Å
H ×2 at 0.0748 0.2011 0.3928; neighbours 1 B at 1.24 Å, 1 Cr at 1.84 Å
Volume 188.2 Å³ per formula unit, formation energy -10 kcal/mol

### NaNb13O33
Space group P1 (No. 1), 47 atoms in the conventional cell
Cell: a = 3.831 Å, b = 11.330 Å, c = 15.345 Å, α = 88.58 °, β = 89.87 °, γ = 80.31 °
Na ×1 at 0.5011 1.0000 0.5000; neighbours 4 O at 2.51 Å
Nb ×1 at 0.9490 0.0001 0.9999; neighbours 6 O at 1.77–2.06 Å
Nb ×1 at 0.9681 0.1428 0.7720; neighbours 6 O at 1.81–2.20 Å
Nb ×1 at 0.0356 0.8572 0.2279; neighbours 6 O at 1.81–2.20 Å
Nb ×1 at 0.7743 0.4514 0.8649; neighbours 6 O at 1.79–2.21 Å
Nb ×1 at 0.2290 0.5485 0.1351; neighbours 6 O at 1.79–2.21 Å
Nb ×1 at 0.8474 0.3105 0.0987; neighbours 6 O at 1.81–2.21 Å
Nb ×1 at 0.1564 0.6895 0.9013; neighbours 6 O at 1.81–2.21 Å
Nb ×1 at 0.8636 0.2749 0.5320; neighbours 6 O at 1.76–2.36 Å
Nb ×1 at 0.1394 0.7251 0.4681; neighbours 6 O at 1.76–2.36 Å
Nb ×1 at 0.7064 0.5878 0.6257; neighbours 6 O at 1.76–2.31 Å
Nb ×1 at 0.2969 0.4122 0.3743; neighbours 6 O at 1.76–2.31 Å
Nb ×1 at 0.9192 0.1718 0.3273; neighbours 6 O at 1.77–2.33 Å
Nb ×1 at 0.0842 0.8282 0.6727; neighbours 6 O at 1.77–2.33 Å
O ×1 at 0.9150 0.1647 0.0490; neighbours 2 Nb at 1.81–2.01 Å
O ×1 at 0.0788 0.8352 0.9510; neighbours 2 Nb at 1.81–2.01 Å
O ×1 at 0.4874 0.0001 0.9997; neighbours 2 Nb at 1.77–2.06 Å
O ×1 at 0.6801 0.6416 0.9004; neighbours 3 Nb at 1.99–2.21 Å
O ×1 at 0.3231 0.3583 0.0997; neighbours 3 Nb at 1.99–2.21 Å
O ×1 at 0.7527 0.4997 0.1377; neighbours 3 Nb at 1.99–2.21 Å
O ×1 at 0.2505 0.5003 0.8623; neighbours 3 Nb at 1.99–2.21 Å
O ×1 at 0.8461 0.3094 0.8044; neighbours 2 Nb at 1.86–1.94 Å
O ×1 at 0.1574 0.6907 0.1955; neighbours 2 Nb at 1.86–1.94 Å
O ×1 at 0.5675 0.8584 0.2458; neighbours 2 Nb at 1.81–2.06 Å
O ×1 at 0.4362 0.1414 0.7542; neighbours 2 Nb at 1.81–2.06 Å
O ×1 at 0.8060 0.3912 0.9740; neighbours 2 Nb at 1.79–2.10 Å
O ×1 at 0.1976 0.6087 0.0260; neighbours 2 Nb at 1.79–2.10 Å
O ×1 at 0.9705 0.0704 0.8804; neighbours 2 Nb at 1.84–1.99 Å
O ×1 at 0.0302 0.9298 0.1195; neighbours 2 Nb at 1.84–1.99 Å
O ×1 at 0.8735 0.2573 0.2150; neighbours 2 Nb at 1.87–1.95 Å
O ×1 at 0.1303 0.7427 0.7850; neighbours 2 Nb at 1.87–1.95 Å
O ×1 at 0.7318 0.5380 0.7354; neighbours 2 Nb at 1.76–2.19 Å
O ×1 at 0.2715 0.4620 0.2646; neighbours 2 Nb at 1.76–2.19 Å
O ×1 at 0.9018 0.2015 0.6348; neighbours 2 Nb at 1.76–2.20 Å
O ×1 at 0.1011 0.7986 0.3653; neighbours 2 Nb at 1.76–2.20 Å
O ×1 at 0.9941 0.0217 0.2922; neighbours 2 Nb at 1.77–2.11 Å
O ×1 at 0.0096 0.9783 0.7078; neighbours 2 Nb at 1.77–2.11 Å
O ×1 at 0.6086 0.7831 0.6622; neighbours 3 Nb at 1.98–2.26 Å
O ×1 at 0.3949 0.2169 0.3378; neighbours 3 Nb at 1.98–2.26 Å
O ×1 at 0.8228 0.3599 0.3898; neighbours 4 Nb at 2.01–2.36 Å
O ×1 at 0.1805 0.6401 0.6102; neighbours 4 Nb at 2.01–2.36 Å
O ×1 at 0.7768 0.4476 0.5681; neighbours 2 Nb at 1.82–2.02 Å
O ×1 at 0.2265 0.5524 0.4320; neighbours 2 Nb at 1.82–2.02 Å
O ×1 at 0.6540 0.6959 0.4958; neighbours 3 Nb at 1.99–2.31 Å
O ×1 at 0.3492 0.3041 0.5043; neighbours 3 Nb at 1.99–2.31 Å
O ×1 at 0.9334 0.1352 0.4565; neighbours 2 Nb at 1.97–2.01 Å, 2 Na at 2.52 Å
O ×1 at 0.0699 0.8648 0.5435; neighbours 2 Nb at 1.97–2.01 Å, 2 Na at 2.51 Å
Volume 656.3 Å³ per formula unit, formation energy -3050 kcal/mol

### TiH
Space group P4_2/mmc (No. 131), 4 atoms in the conventional cell
Cell: a = 2.957 Å, c = 4.530 Å
Ti ×2 at 0.0000 0.5000 0.5000; neighbours 4 H at 1.86 Å
H ×2 at 0.5000 0.5000 0.2500; neighbours 4 Ti at 1.86 Å
Volume 19.8 Å³ per formula unit, formation energy -18 kcal/mol